Polymorphs of Ba2MgSmNbO6 (computed, machine-learned potential, ±1.7 kcal/mol)

1) Immm, 171.0 Å³ per formula unit, relative energy 25.5 kcal/mol; a = 6.002 Å, b = 6.217 Å, c = 9.166 Å
   Ba: 12 O at 2.87–3.51 Å
   Sm: 6 O at 2.24–2.49 Å
   Mg: 4 O at 2.02 Å
   Nb: 6 O at 2.09 Å
   O: 0 to 1 Mg at 2.02 Å, 1 Nb at 2.09 Å, 1 Sm at 2.24–2.49 Å, 4 Ba at 2.87–3.51 Å
2) R3m, 186.5 Å³ per formula unit, relative energy 0.0 kcal/mol; a = 5.924 Å, c = 18.414 Å
   Ba: 9 O at 2.56–3.02 Å
   Sm: 6 O at 2.54–2.63 Å
   Mg: 3 O at 1.95 Å
   Nb: 6 O at 1.88–2.22 Å
   O: 1 Nb at 1.88–2.22 Å, 1 Sm at 2.54–2.63 Å, 3 Ba at 2.56–3.02 Å, 0 to 1 Mg at 1.95 Å
3) P1, 172.9 Å³ per formula unit, relative energy 3.1 kcal/mol; a = 5.885 Å, b = 5.893 Å, c = 6.454 Å, α = 64.7 °, β = 68.7 °, γ = 60.6 °
   Ba: 7 to 9 O at 2.43–3.46 Å
   Sm: 6 O at 2.27–3.25 Å
   Mg: 5 O at 1.95–2.20 Å
   Nb: 6 O at 1.89–2.37 Å
   O: 1 Nb at 1.89–2.37 Å, 1 Sm at 2.27–3.25 Å, 2 to 3 Ba at 2.43–3.46 Å, 0 to 1 Mg at 1.95–2.20 Å

---

Polymorphs of Ba2MgTbBiO6 (±7 meV/atom)

A) P1, 190.9 Å³ per formula unit, relative energy 0 meV/atom; a = 5.973 Å, b = 6.067 Å, c = 6.835 Å, α = 66.0 °, β = 65.9 °, γ = 61.1 °
   Ba: 7 to 8 O at 2.53–3.47 Å
   Tb: 6 O at 2.18–2.44 Å
   Mg: 4 O at 1.93–2.04 Å
   Bi: 3 O at 2.05–2.10 Å
   O: 0 to 1 Mg at 1.93–2.04 Å, 0 to 1 Bi at 2.05–2.10 Å, 1 Tb at 2.18–2.44 Å, 2 to 3 Ba at 2.53–3.47 Å

B) P1, 209.7 Å³ per formula unit, relative energy 60 meV/atom; a = 5.975 Å, b = 6.297 Å, c = 6.759 Å, α = 74.6 °, β = 64.1 °, γ = 67.4 °
   Ba: 6 to 7 O at 2.51–3.50 Å
   Tb: 6 O at 2.15–3.01 Å
   Mg: 4 O at 1.93–2.04 Å
   Bi: 4 O at 2.08–2.81 Å
   O: 0 to 1 Bi at 2.08–2.81 Å, 1 Tb at 2.15–3.01 Å, 2 to 3 Ba at 2.51–3.50 Å, 0 to 1 Mg at 1.93–2.04 Å

---

Polymorphs of Ba2MgTbSbO6 (±7 kJ/mol)

A) P1, 190.0 Å³ per formula unit, energy above the lowest 0.0 kJ/mol; a = 5.940 Å, b = 5.981 Å, c = 6.921 Å, α = 66.2 °, β = 65.6 °, γ = 61.5 °
   Ba: 7 to 8 O at 2.52–3.32 Å
   Tb: 6 O at 2.17–2.51 Å
   Mg: 4 O at 1.92–2.09 Å
   Sb: 3 O at 1.93–1.97 Å
   O: 0 to 1 Mg at 1.92–2.09 Å, 1 Tb at 2.17–2.51 Å, 2 to 3 Ba at 2.52–3.32 Å, 0 to 1 Sb at 1.93–1.97 Å

B) P1, 224.8 Å³ per formula unit, energy above the lowest 114.9 kJ/mol; a = 5.954 Å, b = 6.748 Å, c = 6.756 Å, α = 118.6 °, β = 90.2 °, γ = 106.8 °
   Ba: 5 to 6 O at 2.49–3.50 Å
   Tb: 6 O at 2.16–2.46 Å
   Mg: 4 O at 1.89–2.31 Å
   Sb: 3 O at 1.92–1.97 Å
   O: 0 to 1 Mg at 1.89–2.31 Å, 1 Tb at 2.16–2.46 Å, 1 to 2 Ba at 2.49–3.50 Å, 0 to 1 Sb at 1.92–1.97 Å

C) P1, 200.2 Å³ per formula unit, energy above the lowest 126.6 kJ/mol; a = 6.237 Å, b = 6.250 Å, c = 6.476 Å, α = 67.2 °, β = 70.9 °, γ = 60.8 °
   Ba: 6 O at 2.48–3.62 Å
   Tb: 6 O at 2.19–2.51 Å
   Mg: 4 O at 1.96–2.04 Å
   Sb: 3 O at 1.94–2.05 Å
   O: 0 to 1 Sb at 1.94–2.05 Å, 1 Tb at 2.19–2.51 Å, 2 Ba at 2.48–3.62 Å, 0 to 1 Mg at 1.96–2.04 Å

---

Polymorphs of Ba2MgTi2O6 (±7 meV/atom)

1) I4mm, 167.6 Å³ per formula unit, energy above the lowest 0 meV/atom
   Ba: 8 O at 2.70–3.05 Å
   Mg: 4 O at 1.95 Å
   Ti: 5 O at 1.82–2.05 Å
   O: 0 to 1 Mg at 1.95 Å, 1 to 2 Ti at 1.82–2.05 Å, 2 to 4 Ba at 2.70–3.05 Å

2) P1, 166.9 Å³ per formula unit, energy above the lowest 5 meV/atom
   Ba: 9 to 11 O at 2.69–3.62 Å
   Mg: 3 O at 1.92 Å
   Ti: 3 to 6 O at 1.83–2.16 Å
   O: 1 to 2 Ti at 1.83–2.16 Å, 3 to 4 Ba at 2.69–3.62 Å, 0 to 1 Mg at 1.92 Å